# Crystal structures (calculated, ±0.05 eV/atom)

Li3V2O4F2
Space group C2/m (No. 12), 66 atoms in the conventional cell
Cell: a = 4.997 Å, b = 8.798 Å, c = 14.860 Å, β = 96.05 °
Li ×4 at 0.5000 0.3433 0.0000; neighbours 6 F at 1.99–2.08 Å
Li ×4 at 0.0000 0.3368 0.5000; neighbours 6 O at 2.08–2.20 Å
Li ×2 at 0.5000 0.0000 0.0000; neighbours 6 F at 1.90–2.10 Å
Li ×8 at 0.1254 0.3334 0.8652; neighbours 3 F at 1.82–1.86 Å, 1 O at 1.94 Å
V ×4 at 0.1005 0.5000 0.3327; neighbours 6 O at 1.82–2.04 Å
V ×8 at 0.6046 0.3334 0.3361; neighbours 6 O at 1.94–2.05 Å
O ×4 at 0.1804 0.5000 0.5915; neighbours 3 V at 1.89–2.05 Å, 2 Li at 2.11 Å
O ×8 at 0.9121 0.3366 0.2662; neighbours 3 V at 1.93–2.01 Å, 1 Li at 1.94 Å
O ×4 at 0.4014 0.5000 0.2731; neighbours 3 V at 1.82–1.96 Å
O ×8 at 0.7150 0.3276 0.5924; neighbours 3 V at 1.94–2.04 Å, 2 Li at 2.08–2.20 Å
F ×4 at 0.2134 0.0000 0.0740; neighbours 5 Li at 1.86–2.00 Å
F ×8 at 0.1787 0.3202 0.0774; neighbours 5 Li at 1.82–2.10 Å
Volume 108.3 Å³ per formula unit, formation energy -2.711 eV/atom

HSbO3
Space group Fdd2 (No. 43), 80 atoms in the conventional cell
Cell: a = 9.852 Å, b = 10.551 Å, c = 10.531 Å
Sb ×16 at 0.3747 0.1251 0.2474; neighbours 6 O at 1.91–2.06 Å
H ×16 at 0.2822 0.0510 0.8206; neighbours 1 O at 0.97 Å
O ×16 at 0.2130 0.0052 0.8677; neighbours 1 H at 0.97 Å, 2 Sb at 2.05 Å
O ×8 at 0.5000 0.0000 0.5564; neighbours 2 Sb at 1.91 Å
O ×8 at 0.0000 0.5000 0.1827; neighbours 2 Sb at 1.93 Å
O ×16 at 0.9952 0.1871 0.8756; neighbours 2 Sb at 1.91 Å
Volume 68.4 Å³ per formula unit, formation energy -1.343 eV/atom

CrH12C8Sb2O4
Space group C2/m (No. 12), 108 atoms in the conventional cell
Cell: a = 12.662 Å, b = 11.257 Å, c = 9.981 Å, β = 117.67 °
Cr ×4 at 0.7880 0.0000 0.6854; neighbours 4 C at 1.84–1.90 Å, 2 Sb at 2.61 Å
Sb ×8 at 0.4426 0.3364 0.8420; neighbours 2 C at 2.14 Å, 1 Cr at 2.61 Å
H ×8 at 0.2975 0.1489 0.7142; neighbours 1 C at 1.09 Å
H ×8 at 0.4493 0.1017 0.8004; neighbours 1 C at 1.09 Å
H ×8 at 0.3760 0.1259 0.9132; neighbours 1 C at 1.09 Å
H ×8 at 0.5704 0.3023 0.6930; neighbours 1 C at 1.09 Å
H ×8 at 0.1530 0.8960 0.8512; neighbours 1 C at 1.09 Å
H ×8 at 0.6493 0.2396 0.8777; neighbours 1 C at 1.09 Å
C ×4 at 0.8485 0.0000 0.5435; neighbours 1 O at 1.15 Å, 1 Cr at 1.90 Å
C ×8 at 0.6847 0.8811 0.5726; neighbours 1 O at 1.16 Å, 1 Cr at 1.84 Å
C ×4 at 0.7176 0.0000 0.8149; neighbours 1 O at 1.16 Å, 1 Cr at 1.88 Å
C ×8 at 0.3837 0.1554 0.8142; neighbours 3 H at 1.09 Å, 1 Sb at 2.14 Å
C ×8 at 0.5987 0.3161 0.8128; neighbours 3 H at 1.09 Å, 1 Sb at 2.14 Å
O ×4 at 0.8754 0.0000 0.4483; neighbours 1 C at 1.15 Å
O ×8 at 0.6210 0.8061 0.5005; neighbours 1 C at 1.16 Å
O ×4 at 0.6676 0.0000 0.8869; neighbours 1 C at 1.16 Å
Volume 315.0 Å³ per formula unit, formation energy -0.333 eV/atom

Zn2TiTaO6
Space group P-1 (No. 2), 20 atoms in the conventional cell
Cell: a = 5.233 Å, b = 5.278 Å, c = 7.609 Å, α = 89.31 °, β = 89.72 °, γ = 89.08 °
Ta ×1 at 0.0000 0.5000 0.0000; neighbours 6 O at 1.95–2.04 Å
Ta ×1 at 0.0000 0.5000 0.5000; neighbours 6 O at 1.94–2.05 Å
Ti ×1 at 0.5000 0.0000 0.0000; neighbours 6 O at 2.04–2.08 Å
Ti ×1 at 0.5000 0.0000 0.5000; neighbours 6 O at 2.01–2.08 Å
Zn ×2 at 0.0199 0.0210 0.7453; neighbours 4 O at 1.99–2.23 Å
Zn ×2 at 0.5028 0.5419 0.7498; neighbours 4 O at 2.01–2.07 Å
O ×2 at 0.1600 0.1795 0.4351; neighbours 1 Ta at 1.94 Å, 1 Zn at 1.99 Å, 1 Ti at 2.06 Å
O ×2 at 0.6845 0.3301 0.5694; neighbours 1 Ta at 1.96 Å, 1 Zn at 2.01 Å, 1 Ti at 2.08 Å
O ×2 at 0.3189 0.6712 0.0616; neighbours 1 Ta at 1.97 Å, 1 Zn at 2.03 Å, 1 Ti at 2.04 Å
O ×2 at 0.8744 0.5710 0.2492; neighbours 2 Ta at 2.04 Å, 2 Zn at 2.07–2.23 Å
O ×2 at 0.1619 0.1785 0.0673; neighbours 1 Ta at 1.95 Å, 1 Zn at 2.01 Å, 1 Ti at 2.06 Å
O ×2 at 0.3881 0.9160 0.7462; neighbours 2 Zn at 2.00–2.05 Å, 2 Ti at 2.01–2.08 Å
Volume 105.1 Å³ per formula unit, formation energy -2.531 eV/atom

KErHSe2O9
Space group P-1 (No. 2), 28 atoms in the conventional cell
Cell: a = 5.669 Å, b = 8.604 Å, c = 8.937 Å, α = 71.37 °, β = 85.31 °, γ = 76.58 °
K ×2 at 0.2229 0.7819 0.9783; neighbours 10 O at 2.67–3.49 Å
Er ×2 at 0.6677 0.6200 0.6146; neighbours 8 O at 2.24–2.85 Å
H ×2 at 0.2925 0.1030 0.2477; neighbours 1 O at 1.00 Å
Se ×2 at 0.1336 0.8212 0.3769; neighbours 4 O at 1.62–1.64 Å
Se ×2 at 0.7735 0.5571 0.2050; neighbours 4 O at 1.61–1.66 Å
O ×2 at 0.2033 0.6668 0.2998; neighbours 1 Se at 1.64 Å, 1 Er at 2.29 Å, 1 K at 2.73 Å
O ×2 at 0.0966 0.9950 0.2312; neighbours 1 Se at 1.62 Å, 2 K at 2.67–3.28 Å
O ×2 at 0.6474 0.1849 0.5119; neighbours 1 Se at 1.63 Å, 1 Er at 2.24 Å
O ×2 at 0.1132 0.1922 0.5178; neighbours 1 Se at 1.63 Å, 1 Er at 2.24 Å
O ×2 at 0.7330 0.7490 0.0928; neighbours 1 Se at 1.61 Å, 2 K at 2.93–3.07 Å
O ×2 at 0.5786 0.4597 0.1674; neighbours 1 Se at 1.65 Å, 1 Er at 2.32 Å, 2 K at 2.77–3.09 Å
O ×2 at 0.7196 0.5358 0.3951; neighbours 1 Se at 1.66 Å, 2 Er at 2.27–2.85 Å
O ×2 at 0.0478 0.4475 0.1897; neighbours 1 Se at 1.64 Å, 1 Er at 2.32 Å, 2 K at 3.22–3.49 Å
O ×2 at 0.4189 0.1669 0.2500; neighbours 1 H at 1.00 Å, 1 Er at 2.44 Å, 1 K at 2.76 Å
Volume 200.9 Å³ per formula unit, formation energy -1.565 eV/atom

Cs2ZnZr2H12O6F12
Space group P2_1/c (No. 14), 70 atoms in the conventional cell
Cell: a = 6.593 Å, b = 10.577 Å, c = 13.298 Å, β = 110.67 °
Cs ×4 at 0.0954 0.7776 0.0774; neighbours 3 O at 2.90–3.69 Å, 8 F at 2.95–3.77 Å
Zr ×4 at 0.3449 0.5197 0.3585; neighbours 7 F at 1.97–2.16 Å
Zn ×2 at 0.5000 0.5000 0.0000; neighbours 4 O at 1.83–2.34 Å
H ×4 at 0.8862 0.9255 0.6962; neighbours 1 O at 1.01 Å
H ×4 at 0.2613 0.2970 0.8015; neighbours 1 O at 1.02 Å
H ×4 at 0.3083 0.6762 0.9105; neighbours 1 O at 0.96 Å
H ×4 at 0.6144 0.6785 0.8711; neighbours 1 O at 0.97 Å
H ×4 at 0.7939 0.5774 0.8865; neighbours 1 O at 0.97 Å
H ×4 at 0.3077 0.4373 0.7530; neighbours 1 O at 1.01 Å
O ×4 at 0.2942 0.3818 0.0782; neighbours 2 H at 0.97 Å, 1 Zn at 2.34 Å, 1 Cs at 3.16 Å
O ×4 at 0.2779 0.6142 0.9562; neighbours 1 H at 0.96 Å, 1 Zn at 1.83 Å, 1 Cs at 2.90 Å
O ×4 at 0.2606 0.3930 0.8082; neighbours 3 H at 1.01 Å, 1 Cs at 3.69 Å
F ×4 at 0.4807 0.3910 0.4912; neighbours 2 Zr at 2.14–2.16 Å, 2 Cs at 3.45–3.77 Å
F ×4 at 0.3948 0.6978 0.3189; neighbours 1 Zr at 2.01 Å, 1 Cs at 3.23 Å
F ×4 at 0.6089 0.4860 0.3166; neighbours 1 Zr at 2.04 Å, 1 Cs at 2.95 Å
F ×4 at 0.1144 0.5429 0.2070; neighbours 1 Zr at 2.07 Å, 1 Cs at 3.00 Å
F ×4 at 0.2559 0.3384 0.3004; neighbours 1 Zr at 2.07 Å, 1 Cs at 3.33 Å
F ×4 at 0.0944 0.5405 0.4048; neighbours 1 Zr at 1.97 Å, 2 Cs at 2.99–3.09 Å
Volume 433.8 Å³ per formula unit, formation energy -2.248 eV/atom